Crystal structures (calculated, from a machine-learned potential, ±5 kJ/mol per atom)

Er2Pt9Ge3
Space group C2/c (No. 15), 56 atoms in the conventional cell
Cell: a = 13.273 Å, b = 7.744 Å, c = 9.902 Å, β = 116.85 °
Er ×8 at 0.6695 0.0862 0.7505; neighbours 11 Pt at 2.90–3.19 Å, 6 Ge at 3.27–3.41 Å, 3 Er at 4.42–4.50 Å
Ge ×4 at 0.7500 0.2500 0.5000; neighbours 8 Pt at 2.45–2.68 Å, 4 Er at 3.36–3.41 Å
Ge ×8 at 0.0886 0.7275 0.9969; neighbours 8 Pt at 2.43–2.88 Å, 4 Er at 3.27–3.37 Å
Pt ×8 at 0.3948 0.6876 0.7580; neighbours 2 Ge at 2.43–2.45 Å, 8 Pt at 2.72–3.30 Å, 2 Er at 3.06–3.19 Å
Pt ×8 at 0.4413 0.9191 0.5792; neighbours 3 Ge at 2.48–2.69 Å, 6 Pt at 2.72–3.02 Å, 3 Er at 2.91–3.01 Å
Pt ×4 at 0.0000 0.8679 0.7500; neighbours 2 Ge at 2.44 Å, 8 Pt at 2.70–3.30 Å, 2 Er at 3.13 Å
Pt ×8 at 0.1096 0.9105 0.5694; neighbours 3 Ge at 2.58–2.88 Å, 9 Pt at 2.76–3.30 Å, 2 Er at 2.98 Å
Pt ×8 at 0.7240 0.4162 0.9208; neighbours 3 Ge at 2.50–2.68 Å, 6 Pt at 2.70–3.11 Å, 3 Er at 2.90–2.97 Å
Volume 227.0 Å³ per formula unit, formation energy −1081 kJ/mol

Cs2CuNbSe4
Space group Fddd (No. 70), 64 atoms in the conventional cell, origin choice 2
Cell: a = 5.769 Å, b = 14.357 Å, c = 25.058 Å
Cs ×16 at 0.1250 0.6250 0.9460; neighbours 8 Se at 3.63–3.85 Å
Nb ×8 at 0.3750 0.3750 0.3750; neighbours 4 Se at 2.41 Å
Cu ×8 at 0.6250 0.6250 0.1250; neighbours 4 Se at 2.45 Å
Se ×32 at 0.6190 0.7786 0.9299; neighbours 1 Nb at 2.41 Å, 1 Cu at 2.45 Å, 4 Cs at 3.63–3.85 Å
Volume 259.4 Å³ per formula unit, formation energy −875 kJ/mol

Hf3Ge2
Space group P4/mbm (No. 127), 10 atoms in the conventional cell
Cell: a = 7.100 Å, c = 3.683 Å
Hf ×2 at 0.5000 0.5000 0.0000; neighbours 4 Ge at 2.78 Å, 10 Hf at 3.22–3.68 Å
Hf ×4 at 0.6697 0.1697 0.5000; neighbours 6 Ge at 2.72–2.83 Å, 11 Hf at 3.22–3.73 Å
Ge ×4 at 0.1306 0.6306 0.0000; neighbours 1 Ge at 2.62 Å, 8 Hf at 2.72–2.83 Å
Volume 92.8 Å³ per formula unit, formation energy −394 kJ/mol

Fe4SnC16O16
Space group P2_1/c (No. 14), 148 atoms in the conventional cell
Cell: a = 10.605 Å, b = 18.662 Å, c = 15.525 Å, β = 132.08 °
Fe ×4 at 0.5864 0.8454 0.6339; neighbours 4 C at 1.79–1.82 Å, 1 Sn at 2.54 Å, 1 Fe at 2.88 Å
Fe ×4 at 0.2576 0.6015 0.2262; neighbours 4 C at 1.78–1.83 Å, 1 Sn at 2.53 Å, 1 Fe at 2.87 Å
Fe ×4 at 0.4473 0.0252 0.7701; neighbours 4 C at 1.79–1.82 Å, 1 Sn at 2.55 Å, 1 Fe at 2.87 Å
Fe ×4 at 0.2002 0.1667 0.1182; neighbours 4 C at 1.80–1.82 Å, 1 Sn at 2.55 Å, 1 Fe at 2.88 Å
Sn ×4 at 0.4834 0.1005 0.2521; neighbours 4 Fe at 2.53–2.55 Å
C ×4 at 0.3341 0.0394 0.6183; neighbours 1 O at 1.14 Å, 1 Fe at 1.81 Å
C ×4 at 0.6383 0.9381 0.6359; neighbours 1 O at 1.14 Å, 1 Fe at 1.81 Å
C ×4 at 0.3214 0.2396 0.1278; neighbours 1 O at 1.15 Å, 1 Fe at 1.81 Å
C ×4 at 0.1110 0.9460 0.7300; neighbours 1 O at 1.14 Å, 1 Fe at 1.83 Å
C ×4 at 0.8053 0.3069 0.8082; neighbours 1 O at 1.14 Å, 1 Fe at 1.78 Å
C ×4 at 0.1298 0.1426 0.9797; neighbours 1 O at 1.14 Å, 1 Fe at 1.80 Å
C ×4 at 0.3145 0.4109 0.2674; neighbours 1 O at 1.14 Å, 1 Fe at 1.82 Å
C ×4 at 0.0999 0.0864 0.1137; neighbours 1 O at 1.14 Å, 1 Fe at 1.81 Å
C ×4 at 0.5958 0.1263 0.1223; neighbours 1 O at 1.14 Å, 1 Fe at 1.81 Å
C ×4 at 0.5737 0.4953 0.4218; neighbours 1 O at 1.14 Å, 1 Fe at 1.80 Å
C ×4 at 0.6256 0.4278 0.3085; neighbours 1 O at 1.14 Å, 1 Fe at 1.79 Å
C ×4 at 0.5898 0.3502 0.0199; neighbours 1 O at 1.14 Å, 1 Fe at 1.79 Å
C ×4 at 0.4920 0.7362 0.1305; neighbours 1 O at 1.14 Å, 1 Fe at 1.80 Å
C ×4 at 0.1349 0.5819 0.0745; neighbours 1 O at 1.14 Å, 1 Fe at 1.81 Å
C ×4 at 0.7548 0.8058 0.6463; neighbours 1 O at 1.14 Å, 1 Fe at 1.82 Å
C ×4 at 0.0402 0.2746 0.5919; neighbours 1 O at 1.14 Å, 1 Fe at 1.82 Å
O ×4 at 0.9494 0.4274 0.0230; neighbours 1 C at 1.14 Å
O ×4 at 0.9136 0.8733 0.1075; neighbours 1 C at 1.14 Å
O ×4 at 0.2344 0.1310 0.7654; neighbours 1 C at 1.14 Å
O ×4 at 0.8430 0.2478 0.8292; neighbours 1 C at 1.14 Å
O ×4 at 0.1403 0.2824 0.8480; neighbours 1 C at 1.14 Å
O ×4 at 0.2682 0.4466 0.0247; neighbours 1 C at 1.14 Å
O ×4 at 0.0175 0.5253 0.2313; neighbours 1 C at 1.14 Å
O ×4 at 0.9386 0.2377 0.5734; neighbours 1 C at 1.14 Å
O ×4 at 0.3911 0.2142 0.6265; neighbours 1 C at 1.15 Å
O ×4 at 0.2985 0.6506 0.8822; neighbours 1 C at 1.14 Å
O ×4 at 0.6631 0.5031 0.1305; neighbours 1 C at 1.14 Å
O ×4 at 0.9718 0.5362 0.3977; neighbours 1 C at 1.14 Å
O ×4 at 0.4907 0.6467 0.4712; neighbours 1 C at 1.14 Å
O ×4 at 0.5773 0.2128 0.8803; neighbours 1 C at 1.14 Å
O ×4 at 0.2580 0.8985 0.1644; neighbours 1 C at 1.14 Å
O ×4 at 0.6601 0.5039 0.5196; neighbours 1 C at 1.14 Å
Volume 570.1 Å³ per formula unit, formation energy −2647 kJ/mol

Hg2PbS2Br2
Space group P2_1/c (No. 14), 28 atoms in the conventional cell
Cell: a = 11.087 Å, b = 7.083 Å, c = 12.072 Å, β = 120.61 °
Hg ×4 at 0.0115 0.7586 0.5427; neighbours 4 S at 2.45–2.80 Å, 1 Br at 3.45 Å
Hg ×4 at 0.8150 0.9900 0.6628; neighbours 2 S at 2.32 Å, 1 Br at 3.29 Å
Pb ×4 at 0.3789 0.8719 0.0832; neighbours 4 Br at 2.81–3.39 Å, 2 S at 2.81–3.36 Å
S ×4 at 0.8163 0.9824 0.4713; neighbours 3 Hg at 2.32–2.71 Å, 1 Pb at 3.36 Å
S ×4 at 0.1779 0.0029 0.1410; neighbours 3 Hg at 2.33–2.80 Å, 1 Pb at 2.81 Å
Br ×4 at 0.4978 0.7282 0.3896; neighbours 3 Pb at 2.81–3.39 Å
Br ×4 at 0.1598 0.9833 0.8371; neighbours 1 Pb at 2.83 Å, 2 Hg at 3.29–3.45 Å
Volume 204.0 Å³ per formula unit, formation energy −303 kJ/mol

Mg14HfBO16
Space group Pmm2 (No. 25), 32 atoms in the conventional cell
Cell: a = 8.551 Å, b = 8.586 Å, c = 4.190 Å
Hf ×1 at 0.5000 0.0000 0.0075; neighbours 6 O at 2.02–2.22 Å
Mg ×1 at 0.0000 0.5000 0.0051; neighbours 6 O at 1.96–2.17 Å
Mg ×1 at 0.5000 0.5000 0.0061; neighbours 6 O at 2.08–2.10 Å
Mg ×2 at 0.2258 0.0000 0.5112; neighbours 6 O at 2.10–2.35 Å
Mg ×2 at 0.2487 0.5000 0.5060; neighbours 6 O at 2.10–2.18 Å
Mg ×2 at 0.0000 0.2566 0.5051; neighbours 6 O at 2.09–2.35 Å
Mg ×2 at 0.5000 0.2544 0.5064; neighbours 6 O at 2.10–2.18 Å
Mg ×4 at 0.2402 0.2546 0.0060; neighbours 6 O at 2.06–2.22 Å
B ×1 at 0.0000 0.0000 0.9936; neighbours 1 O at 1.34 Å
O ×2 at 0.0000 0.2723 0.0049; neighbours 5 Mg at 1.96–2.10 Å
O ×2 at 0.5000 0.2580 0.0063; neighbours 5 Mg at 2.08–2.22 Å, 1 Hf at 2.22 Å
O ×4 at 0.2465 0.2463 0.5064; neighbours 6 Mg at 2.10–2.18 Å
O ×1 at 0.0000 0.0000 0.3125; neighbours 1 B at 1.34 Å, 4 Mg at 2.10–2.35 Å
O ×1 at 0.5000 0.0000 0.5079; neighbours 2 Hf at 2.09 Å, 4 Mg at 2.18–2.35 Å
O ×1 at 0.0000 0.5000 0.5052; neighbours 6 Mg at 2.09–2.13 Å
O ×1 at 0.5000 0.5000 0.5061; neighbours 6 Mg at 2.09–2.15 Å
O ×2 at 0.2638 0.0000 0.0075; neighbours 1 Hf at 2.02 Å, 4 Mg at 2.10–2.20 Å
O ×2 at 0.2539 0.5000 0.0060; neighbours 6 Mg at 2.10–2.17 Å
Volume 307.7 Å³ per formula unit, formation energy −8799 kJ/mol

---

Crystal structure (±0.05 eV/atom)

Er5Pt2Bi
Space group I4/mcm (No. 140), 32 atoms in the conventional cell
Cell: a = 7.743 Å, c = 13.232 Å
Er ×4; neighbours 4 Pt at 3.00 Å, 2 Bi at 3.31 Å, 8 Er at 3.44 Å
Er ×16; neighbours 3 Pt at 2.88–2.91 Å, 2 Bi at 3.29 Å, 11 Er at 3.41–4.14 Å
Bi ×4; neighbours 10 Er at 3.29–3.31 Å
Pt ×8; neighbours 8 Er at 2.88–3.00 Å, 1 Pt at 3.04 Å
Volume 198.3 Å³ per formula unit, formation energy −0.993 eV/atom

---

Rb3Er polymorphs (±7 meV/atom)

A) Fm-3m, 282.5 Å³ per formula unit, energy above the lowest 2 meV/atom; a = 10.415 Å
   Rb (0.250, 0.750, 0.250): 10 Rb at 4.51–5.21 Å, 4 Er at 4.51 Å
   Rb (0.000, 0.000, 0.000): 8 Rb at 4.51 Å
   Er (0.000, 0.500, 0.000): 8 Rb at 4.51 Å

B) Pm-3m, 282.4 Å³ per formula unit, energy above the lowest 0 meV/atom; a = 6.561 Å
   Rb (0.500, 0.000, 0.000): 4 Er at 4.64 Å, 8 Rb at 4.64 Å
   Er (0.500, 0.500, 0.500): 12 Rb at 4.64 Å

C) P6_3/mmc, 285.2 Å³ per formula unit, energy above the lowest 1 meV/atom; a = 9.304 Å, c = 7.607 Å
   Rb (0.343, 0.172, 0.750): 8 Rb at 4.51–4.79 Å, 4 Er at 4.61–4.65 Å
   Er (0.667, 0.333, 0.250): 12 Rb at 4.61–4.65 Å

---

Rb3ErF6 polymorphs (±1.5 kcal/mol)

1) I4/mmm, 230.5 Å³ per formula unit, energy above the lowest 10.9 kcal/mol; a = 6.955 Å, c = 9.527 Å
   Rb (0.500, 0.000, 0.750): 8 F at 2.73–3.48 Å
   Rb (0.500, 0.500, 0.000): 2 F at 2.58 Å
   Er (0.000, 0.000, 0.000): 6 F at 2.14–2.18 Å
   F (0.807, 0.500, 0.500): 1 Er at 2.14 Å, 2 Rb at 2.73 Å
   F (0.500, 0.500, 0.729): 1 Er at 2.18 Å, 5 Rb at 2.58–3.48 Å
2) Fm-3m, 213.6 Å³ per formula unit, energy above the lowest 0.0 kcal/mol; a = 9.489 Å
   Rb (0.250, 0.750, 0.250): 12 F at 3.36 Å
   Rb (0.000, 0.000, 0.000): 6 F at 2.60 Å
   Er (0.500, 0.000, 0.000): 6 F at 2.14 Å
   F (0.226, 0.000, 0.500): 1 Er at 2.14 Å, 5 Rb at 2.60–3.36 Å

---

Rb3ErO3 polymorphs (±1.1 kcal/mol)

A) C2/m, 163.0 Å³ per formula unit, energy above the lowest 2.0 kcal/mol
   Rb: 6 O at 2.78–3.46 Å
   Rb: 6 O at 2.85–3.47 Å
   Rb: 5 O at 2.63–3.11 Å
   Er: 4 O at 2.08–2.18 Å
   O: 1 Er at 2.08 Å, 6 Rb at 2.78–3.18 Å
   O: 2 Er at 2.15–2.18 Å, 5 Rb at 2.63–3.47 Å

B) P2_1/c, 162.8 Å³ per formula unit, energy above the lowest 0.0 kcal/mol
   Rb: 4 O at 2.75–2.95 Å
   Rb: 6 O at 2.77–3.56 Å
   Rb: 5 O at 2.69–3.25 Å
   Er: 4 O at 2.07–2.19 Å
   O: 1 Er at 2.09 Å, 6 Rb at 2.77–3.46 Å
   O: 2 Er at 2.17 Å, 4 Rb at 2.80–3.48 Å
   O: 1 Er at 2.07 Å, 5 Rb at 2.69–3.56 Å

---

Rb3ErCl6 polymorphs (±6 kJ/mol)

a) C2/c, 308.4 Å³ per formula unit, energy above the lowest 0.0 kJ/mol
   Rb: 8 to 11 Cl at 3.16–4.20 Å
   Er: 6 Cl at 2.58–2.63 Å
   Cl: 1 Er at 2.58–2.63 Å, 4 to 5 Rb at 3.16–4.20 Å
b) Fm-3m, 353.0 Å³ per formula unit, energy above the lowest 83.5 kJ/mol
   Rb: 6 to 12 Cl at 3.02–3.97 Å
   Er: 6 Cl at 2.59 Å
   Cl: 1 Er at 2.59 Å, 5 Rb at 3.02–3.97 Å